Relaxed crystal structures (computed, ±0.03 eV/atom)

CdO2
Space group R-3m (No. 166), 9 atoms in the conventional cell
Cell: a = 3.518 Å, c = 10.805 Å
Cd ×3 at 0.3333 0.6667 0.6667; neighbours 6 O at 2.29 Å
O ×6 at 0.6667 0.3333 0.7648; neighbours 1 O at 1.48 Å, 3 Cd at 2.29 Å
Volume 38.6 Å³ per formula unit, formation energy -0.689 eV/atom

CdO
Space group P6_3mc (No. 186), 4 atoms in the conventional cell
Cell: a = 3.630 Å, c = 5.584 Å
Cd ×2 at 0.6667 0.3333 0.4950; neighbours 4 O at 2.18–2.21 Å
O ×2 at 0.6667 0.3333 0.8900; neighbours 4 Cd at 2.18–2.21 Å
Volume 31.9 Å³ per formula unit, formation energy -1.251 eV/atom
Same arrangement of atoms: GaAs, BBi, AlAs, LiF

CdOsO3
Space group Pm-3m (No. 221), 5 atoms in the conventional cell
Cell: a = 3.884 Å
Cd ×1 at 0.5000 0.5000 0.5000
Os ×1 at 0.0000 0.0000 0.0000; neighbours 6 O at 1.94 Å
O ×3 at 0.0000 0.0000 0.5000; neighbours 2 Os at 1.94 Å
Volume 58.6 Å³ per formula unit, formation energy -0.755 eV/atom
Same arrangement of atoms: PdGeO3, CdIrO3

Cd2Os2O7
Space group Fd-3m (No. 227), 88 atoms in the conventional cell, origin choice 2
Cell: a = 10.135 Å
Cd ×16 at 0.5000 0.5000 0.0000; neighbours 8 O at 2.19–2.55 Å
Os ×16 at 0.5000 0.5000 0.5000; neighbours 6 O at 1.93 Å
O ×8 at 0.6250 0.6250 0.1250; neighbours 4 Cd at 2.19 Å
O ×48 at 0.6250 0.4297 0.6250; neighbours 2 Os at 1.93 Å, 2 Cd at 2.55 Å
Volume 130.1 Å³ per formula unit, formation energy -1.155 eV/atom
Same arrangement of atoms: Cd2Sb2O7, Eu2Ir2O7, Bi2Ir2O7, Nd2Ti2O7

CdP2O10
Space group P-3 (No. 147), 39 atoms in the conventional cell
Cell: a = 11.648 Å, c = 5.358 Å
Cd ×3 at 0.0000 0.5000 0.0000; neighbours 4 O at 2.16–2.19 Å
P ×6 at 0.8184 0.3543 0.4973; neighbours 4 O at 1.48–1.61 Å
O ×6 at 0.6852 0.2207 0.5680; neighbours 2 P at 1.60 Å
O ×6 at 0.5131 0.1597 0.2244; neighbours 1 P at 1.49 Å, 1 Cd at 2.16 Å
O ×6 at 0.3714 0.4473 0.3278; neighbours 1 P at 1.48 Å, 1 Cd at 2.19 Å
O ×6 at 0.2981 0.2225 0.9282; neighbours 1 O at 1.21 Å
O ×6 at 0.8208 0.0519 0.7430; neighbours 1 O at 1.21 Å
Volume 209.9 Å³ per formula unit, formation energy -1.541 eV/atom

Cd5P4O20
Space group C2/c (No. 15), 116 atoms in the conventional cell
Cell: a = 17.770 Å, b = 9.186 Å, c = 9.627 Å, β = 95.83 °
Cd ×4 at 0.0000 0.1276 0.7500; neighbours 6 O at 2.17–2.38 Å
Cd ×8 at 0.8322 0.5824 0.7019; neighbours 4 O at 2.18–2.27 Å
Cd ×8 at 0.6782 0.4725 0.8568; neighbours 6 O at 2.26–2.34 Å
P ×8 at 0.9003 0.8268 0.9139; neighbours 4 O at 1.49–1.77 Å
P ×8 at 0.6599 0.7644 0.6165; neighbours 4 O at 1.50–1.57 Å
O ×8 at 0.8007 0.8316 0.8749; neighbours 1 O at 1.31 Å, 1 P at 1.77 Å
O ×8 at 0.9082 0.6684 0.8876; neighbours 1 P at 1.49 Å, 1 Cd at 2.27 Å
O ×8 at 0.9226 0.9274 0.8020; neighbours 1 P at 1.50 Å, 2 Cd at 2.27–2.38 Å
O ×8 at 0.9125 0.8853 0.0595; neighbours 1 P at 1.50 Å, 2 Cd at 2.28 Å
O ×8 at 0.6610 0.7470 0.4549; neighbours 1 P at 1.57 Å, 2 Cd at 2.19–2.26 Å
O ×8 at 0.5804 0.7644 0.6560; neighbours 1 P at 1.50 Å, 1 Cd at 2.17 Å
O ×8 at 0.6986 0.9131 0.6552; neighbours 1 P at 1.56 Å, 2 Cd at 2.18–2.27 Å
O ×8 at 0.7072 0.6387 0.6887; neighbours 1 P at 1.55 Å, 2 Cd at 2.27–2.32 Å
O ×8 at 0.9791 0.4964 0.6974; neighbours 1 O at 1.19 Å
O ×8 at 0.7424 0.6009 0.0431; neighbours 1 O at 1.31 Å, 1 Cd at 2.34 Å
Volume 390.8 Å³ per formula unit, formation energy -1.634 eV/atom

Cd3P2O8
Space group Cmce (No. 64), 104 atoms in the conventional cell
Cell: a = 15.296 Å, b = 11.202 Å, c = 7.605 Å
Cd ×8 at 0.1077 0.5000 0.0000; neighbours 6 O at 2.24–2.56 Å
Cd ×16 at 0.3589 0.8273 0.5579; neighbours 6 O at 2.16–2.53 Å
P ×8 at 0.5000 0.1827 0.7028; neighbours 4 O at 1.52–1.56 Å
P ×8 at 0.2500 0.4351 0.2500; neighbours 4 O at 1.54 Å
O ×8 at 0.5000 0.1035 0.8709; neighbours 1 P at 1.56 Å, 2 Cd at 2.24 Å
O ×8 at 0.5000 0.1170 0.5277; neighbours 1 P at 1.52 Å, 2 Cd at 2.34 Å
O ×16 at 0.2328 0.3594 0.0838; neighbours 1 P at 1.54 Å, 3 Cd at 2.24–2.56 Å
O ×16 at 0.1672 0.5113 0.2736; neighbours 1 P at 1.54 Å, 2 Cd at 2.25–2.27 Å
O ×16 at 0.5846 0.7413 0.2985; neighbours 1 P at 1.55 Å, 2 Cd at 2.16–2.36 Å
Volume 162.9 Å³ per formula unit, formation energy -2.134 eV/atom

CdP2O10
Space group P2_1/c (No. 14), 26 atoms in the conventional cell
Cell: a = 5.668 Å, b = 9.924 Å, c = 9.128 Å, β = 123.79 °
Cd ×2 at 0.5000 0.5000 0.5000; neighbours 6 O at 2.20–2.41 Å
P ×4 at 0.8821 0.6984 0.2142; neighbours 4 O at 1.47–1.70 Å
O ×4 at 0.8044 0.8402 0.1632; neighbours 1 P at 1.47 Å, 1 Cd at 2.20 Å
O ×4 at 0.7962 0.6074 0.0529; neighbours 1 P at 1.56 Å
O ×4 at 0.6605 0.6566 0.2776; neighbours 1 O at 1.33 Å, 1 P at 1.70 Å
O ×4 at 0.1716 0.6577 0.3579; neighbours 1 P at 1.48 Å, 1 Cd at 2.22 Å
O ×4 at 0.3078 0.0276 0.1760; neighbours 1 O at 1.33 Å, 1 Cd at 2.41 Å
Volume 213.4 Å³ per formula unit, formation energy -1.082 eV/atom